## Crystal structures (computed, ±5 kJ/mol per atom)

### ZnH15C4P2NO8
Space group Pc (No. 7), 124 atoms in the conventional cell
Cell: a = 8.274 Å, b = 13.659 Å, c = 10.096 Å, β = 90.76 °
Zn: neighbours 4 O at 1.92–1.95 Å
P: neighbours 4 O at 1.50–1.59 Å
H: neighbours 0 to 1 C at 1.08 Å, 0 to 1 O at 0.99 Å
C: neighbours 3 H at 1.08 Å, 1 N at 1.49 Å
N: neighbours 4 C at 1.49 Å
O: neighbours 1 P at 1.50–1.59 Å, 0 to 1 H at 0.99 Å, 0 to 1 Zn at 1.92–1.95 Å
Volume 285.2 Å³ per formula unit, formation energy -3031 kJ/mol

---

### RbCl
Space group Fm-3m (No. 225), 8 atoms in the conventional cell
Cell: a = 6.523 Å
Rb ×4 at 0.5000 0.0000 0.0000; neighbours 6 Cl at 3.26 Å
Cl ×4 at 0.5000 0.5000 0.0000; neighbours 6 Rb at 3.26 Å
Volume 69.4 Å³ per formula unit, formation energy -436 kJ/mol
Same arrangement of atoms: YN, TbSe, NdSe, SrS

---

### RbSmSe2O8
Space group P2_1/c (No. 14), 48 atoms in the conventional cell
Cell: a = 8.965 Å, b = 7.286 Å, c = 10.991 Å, β = 90.65 °
Rb ×4 at 0.9318 0.3572 0.6588; neighbours 10 O at 2.85–3.67 Å
Sm ×4 at 0.4459 0.1663 0.6524; neighbours 9 O at 2.38–2.64 Å
Se ×4 at 0.6802 0.1639 0.8903; neighbours 4 O at 1.61–1.66 Å
Se ×4 at 0.2302 0.3397 0.9141; neighbours 4 O at 1.60–1.66 Å
O ×4 at 0.3900 0.8373 0.9739; neighbours 1 Se at 1.63 Å, 1 Sm at 2.38 Å, 1 Rb at 3.22 Å
O ×4 at 0.3994 0.4980 0.6911; neighbours 1 Se at 1.66 Å, 2 Sm at 2.49–2.52 Å
O ×4 at 0.8592 0.1554 0.8952; neighbours 1 Se at 1.61 Å, 3 Rb at 2.93–3.06 Å
O ×4 at 0.2088 0.2600 0.5470; neighbours 1 Se at 1.64 Å, 1 Sm at 2.50 Å, 1 Rb at 2.87 Å
O ×4 at 0.3829 0.4588 0.9479; neighbours 1 Se at 1.66 Å, 2 Sm at 2.43–2.48 Å
O ×4 at 0.0962 0.4702 0.8701; neighbours 1 Se at 1.60 Å, 2 Rb at 2.85 Å
O ×4 at 0.3746 0.8413 0.6945; neighbours 1 Se at 1.66 Å, 2 Sm at 2.50–2.64 Å, 1 Rb at 3.20 Å
O ×4 at 0.2684 0.1821 0.8123; neighbours 1 Se at 1.64 Å, 1 Sm at 2.39 Å, 2 Rb at 2.99–3.67 Å
Volume 179.5 Å³ per formula unit, formation energy -2101 kJ/mol

---

### Gd2Mo4O15
Space group P-1 (No. 2), 63 atoms in the conventional cell
Cell: a = 9.280 Å, b = 10.859 Å, c = 11.416 Å, α = 104.40 °, β = 109.23 °, γ = 108.93 °
Gd ×2 at 0.7638 0.7768 0.8246; neighbours 8 O at 2.30–2.51 Å
Gd ×2 at 0.7875 0.9444 0.4105; neighbours 8 O at 2.29–2.61 Å
Gd ×2 at 0.3372 0.6607 0.7988; neighbours 8 O at 2.32–2.44 Å
Mo ×2 at 0.5845 0.2235 0.4815; neighbours 4 O at 1.74–1.79 Å
Mo ×2 at 0.0866 0.3127 0.4468; neighbours 4 O at 1.74–1.80 Å
Mo ×2 at 0.0878 0.5315 0.1821; neighbours 6 O at 1.72–2.19 Å
Mo ×2 at 0.0658 0.8681 0.2027; neighbours 4 O at 1.75–1.78 Å
Mo ×2 at 0.5228 0.4353 0.8665; neighbours 5 O at 1.74–2.19 Å
Mo ×2 at 0.2669 0.9814 0.9193; neighbours 4 O at 1.76–1.79 Å
O ×2 at 0.1515 0.7467 0.2279; neighbours 2 Mo at 1.78–2.09 Å
O ×2 at 0.5458 0.5735 0.8002; neighbours 1 Mo at 1.83 Å, 2 Gd at 2.34–2.41 Å
O ×2 at 0.3310 0.2863 0.7534; neighbours 1 Mo at 1.74 Å, 1 Gd at 2.35 Å
O ×2 at 0.7536 0.3847 0.6181; neighbours 2 Mo at 1.79–2.02 Å
O ×2 at 0.1035 0.6996 0.6686; neighbours 1 Mo at 1.76 Å, 1 Gd at 2.42 Å
O ×2 at 0.7802 0.9904 0.8018; neighbours 1 Mo at 1.75 Å, 1 Gd at 2.36 Å
O ×2 at 0.6616 0.0978 0.4544; neighbours 1 Mo at 1.74 Å, 1 Gd at 2.37 Å
O ×2 at 0.4760 0.7367 0.6638; neighbours 1 Mo at 1.78 Å, 2 Gd at 2.44–2.51 Å
O ×2 at 0.4150 0.5595 0.9590; neighbours 2 Mo at 1.86–2.19 Å, 1 Gd at 2.39 Å
O ×2 at 0.7702 0.6917 0.6219; neighbours 1 Mo at 1.76 Å, 1 Gd at 2.30 Å
O ×2 at 0.3262 0.6098 0.1660; neighbours 2 Mo at 1.74–2.19 Å
O ×2 at 0.4151 0.1646 0.5219; neighbours 1 Mo at 1.75 Å, 1 Gd at 2.34 Å
O ×2 at 0.3843 0.1452 0.0655; neighbours 1 Mo at 1.79 Å, 2 Gd at 2.35–2.39 Å
O ×2 at 0.8796 0.7837 0.0499; neighbours 1 Mo at 1.75 Å, 1 Gd at 2.41 Å
O ×2 at 0.0523 0.9221 0.8868; neighbours 1 Mo at 1.76 Å, 1 Gd at 2.37 Å
O ×2 at 0.3336 0.8530 0.9479; neighbours 1 Mo at 1.76 Å, 1 Gd at 2.36 Å
O ×2 at 0.2924 0.0150 0.7828; neighbours 1 Mo at 1.76 Å, 1 Gd at 2.29 Å
O ×2 at 0.1046 0.3760 0.1669; neighbours 1 Mo at 1.72 Å, 1 Gd at 2.36 Å
O ×1 at 0.0000 0.5000 0.0000; neighbours 2 Mo at 1.86 Å
O ×2 at 0.1888 0.4679 0.5928; neighbours 1 Mo at 1.74 Å, 1 Gd at 2.32 Å
O ×2 at 0.9730 0.0649 0.6582; neighbours 1 Mo at 1.78 Å, 2 Gd at 2.48–2.61 Å
O ×2 at 0.0950 0.5013 0.7987; neighbours 1 Mo at 1.72 Å, 1 Gd at 2.35 Å
O ×2 at 0.0344 0.1605 0.4889; neighbours 1 Mo at 1.80 Å, 2 Gd at 2.38–2.44 Å
Volume 314.2 Å³ per formula unit, formation energy -5054 kJ/mol

---

### MgMo2P2O10
Space group C2/c (No. 15), 60 atoms in the conventional cell
Cell: a = 11.928 Å, b = 7.411 Å, c = 9.767 Å, β = 127.25 °
Mg ×4 at 0.0000 0.0363 0.2500; neighbours 4 O at 2.04–2.13 Å
Mo ×4 at 0.5000 0.0000 0.0000; neighbours 6 O at 1.81–2.09 Å
Mo ×4 at 0.7500 0.7500 0.0000; neighbours 6 O at 1.95–2.15 Å
P ×8 at 0.7951 0.8668 0.3483; neighbours 4 O at 1.51–1.55 Å
O ×8 at 0.6443 0.1925 0.0522; neighbours 1 P at 1.51 Å, 1 Mo at 2.05 Å
O ×8 at 0.9266 0.3679 0.5836; neighbours 2 Mo at 1.81–1.95 Å
O ×8 at 0.1343 0.6418 0.7308; neighbours 1 P at 1.53 Å, 1 Mo at 2.09 Å
O ×8 at 0.6492 0.4801 0.5177; neighbours 1 P at 1.55 Å, 1 Mg at 2.13 Å, 1 Mo at 2.15 Å
O ×8 at 0.3459 0.6020 0.7363; neighbours 1 P at 1.55 Å, 1 Mg at 2.04 Å, 1 Mo at 2.15 Å
Volume 171.8 Å³ per formula unit, formation energy -3336 kJ/mol

---

### Rb3Ca
Space group I4/mmm (No. 139), 8 atoms in the conventional cell
Cell: a = 6.698 Å, c = 12.737 Å
Rb ×4 at 0.5000 0.0000 0.7500; neighbours 4 Ca at 4.62 Å, 8 Rb at 4.62–4.74 Å
Rb ×2 at 0.5000 0.5000 0.0000; neighbours 8 Rb at 4.62 Å, 4 Ca at 4.74 Å
Ca ×2 at 0.5000 0.5000 0.5000; neighbours 12 Rb at 4.62–4.74 Å
Volume 285.8 Å³ per formula unit, formation energy 57 kJ/mol
Same arrangement of atoms: Na3W, KYb3, PdAg3, AuAl3